Crystal structures (computed, ±0.03 eV/atom)

### TlSbO3
Space group R-3 (No. 148), 30 atoms in the conventional cell
Cell: a = 5.296 Å, c = 21.348 Å
Tl ×6 at 0.6667 0.3333 0.7106
Sb ×6 at 0.3333 0.6667 0.8332
O ×18 at 0.2864 0.3335 0.8849
Volume 86.4 Å³ per formula unit, formation energy -1.419 eV/atom

### Na3InSnSiP2O12
Space group Cc (No. 9), 240 atoms in the conventional cell
Cell: a = 15.431 Å, b = 8.890 Å, c = 22.003 Å, β = 90.41 °
Na ×4 at 0.0046 0.0095 0.5005
Na ×4 at 0.3331 0.0048 0.8284
Na ×4 at 0.1573 0.4253 0.1628
Na ×4 at 0.0036 0.6362 0.2431
Na ×4 at 0.3123 0.6833 0.2340
Na ×4 at 0.3330 0.6447 0.5734
Na ×4 at 0.1615 0.2136 0.6055
Na ×4 at 0.3502 0.6720 0.9190
Na ×4 at 0.1705 0.1374 0.9108
In ×4 at 0.0024 0.0035 0.3561
In ×4 at 0.3279 0.9933 0.6823
In ×4 at 0.1656 0.4995 0.0180
Si ×4 at 0.1472 0.8515 0.2541
Si ×4 at 0.3365 0.3036 0.5815
Si ×4 at 0.3174 0.3435 0.9190
Sn ×4 at 0.0008 0.9973 0.6494
Sn ×4 at 0.3367 0.9909 0.9781
Sn ×4 at 0.1655 0.5048 0.3155
P ×4 at 0.3514 0.3559 0.2550
P ×4 at 0.0031 0.2932 0.2493
P ×4 at 0.1826 0.8622 0.5767
P ×4 at 0.4801 0.8568 0.5875
P ×4 at 0.0165 0.3633 0.9119
P ×4 at 0.1676 0.7926 0.9228
O ×4 at 0.3983 0.3838 0.3147
O ×4 at 0.4906 0.6917 0.3028
O ×4 at 0.1073 0.9046 0.3169
O ×4 at 0.0784 0.1274 0.6972
O ×4 at 0.0194 0.7966 0.6902
O ×4 at 0.3936 0.5555 0.7017
O ×4 at 0.2508 0.8502 0.6275
O ×4 at 0.3151 0.1928 0.6370
O ×4 at 0.4449 0.9140 0.6472
O ×4 at 0.4183 0.1061 0.0342
O ×4 at 0.3465 0.7913 0.0181
O ×4 at 0.2247 0.0715 0.0190
O ×4 at 0.0654 0.4458 0.9604
O ×4 at 0.1691 0.7202 0.9849
O ×4 at 0.2701 0.3959 0.9799
O ×4 at 0.2539 0.6244 0.3600
O ×4 at 0.1706 0.3248 0.3715
O ×4 at 0.0521 0.5930 0.3486
O ×4 at 0.4079 0.5673 0.4179
O ×4 at 0.0910 0.1009 0.4195
O ×4 at 0.0199 0.8075 0.4212
O ×4 at 0.1079 0.9714 0.5919
O ×4 at 0.4252 0.4043 0.5869
O ×4 at 0.4815 0.6816 0.5890
O ×4 at 0.2409 0.0744 0.7452
O ×4 at 0.4221 0.1085 0.7444
O ×4 at 0.3526 0.8129 0.7451
O ×4 at 0.4202 0.9109 0.9121
O ×4 at 0.2518 0.8872 0.9148
O ×4 at 0.3252 0.1600 0.9188
O ×4 at 0.0720 0.5853 0.0818
O ×4 at 0.2557 0.5776 0.0841
O ×4 at 0.1464 0.2942 0.0680
O ×4 at 0.2581 0.4180 0.2565
O ×4 at 0.0835 0.3961 0.2548
O ×4 at 0.1592 0.6666 0.2512
Volume 251.5 Å³ per formula unit, formation energy -2.462 eV/atom

### TbWBrO4
Space group P-1 (No. 2), 28 atoms in the conventional cell
Cell: a = 6.878 Å, b = 7.228 Å, c = 10.908 Å, α = 104.61 °, β = 107.48 °, γ = 93.37 °
Tb ×2 at 0.6490 0.1212 0.7313
Tb ×2 at 0.3848 0.6564 0.7680
W ×2 at 0.7312 0.8123 0.1325
W ×2 at 0.7715 0.5948 0.6264
Br ×2 at 0.2590 0.9949 0.5193
Br ×2 at 0.1884 0.7123 0.9788
O ×2 at 0.6669 0.7271 0.9572
O ×2 at 1.0000 0.8711 0.2069
O ×2 at 0.6247 0.6458 0.2006
O ×2 at 0.3997 0.9858 0.8222
O ×2 at 0.0388 0.6557 0.6682
O ×2 at 0.7226 0.4139 0.7007
O ×2 at 0.6652 0.5085 0.4493
O ×2 at 0.6550 0.7936 0.7011
Volume 123.8 Å³ per formula unit, formation energy -2.674 eV/atom

### Li9Co5Mn2O16
Space group Pm (No. 6), 32 atoms in the conventional cell
Cell: a = 9.542 Å, b = 2.805 Å, c = 9.891 Å, β = 99.38 °
Li ×1 at 0.2826 0.5000 0.1438
Li ×1 at 0.7222 0.5000 0.3578
Li ×1 at 0.2567 0.5000 0.6271
Li ×1 at 0.2648 0.0000 0.3925
Li ×1 at 0.7437 0.0000 0.6153
Li ×1 at 0.2643 0.0000 0.8766
Li ×1 at 0.7358 0.5000 0.8669
Li ×1 at 0.7290 0.0000 0.1141
Li ×1 at 0.5016 0.0000 0.2497
Mn ×1 at 0.9964 0.0000 0.9925
Mn ×1 at 0.0006 0.5000 0.2575
Co ×1 at 0.0034 0.0000 0.5075
Co ×1 at 0.5004 0.0000 0.7491
Co ×1 at 0.4994 0.5000 0.4965
Co ×1 at 0.0007 0.5000 0.7491
Co ×1 at 0.5002 0.5000 0.0024
O ×1 at 0.1089 0.5000 0.9340
O ×1 at 0.6182 0.5000 0.1689
O ×1 at 0.1182 0.5000 0.4534
O ×1 at 0.1031 0.0000 0.1769
O ×1 at 0.6128 0.0000 0.4442
O ×1 at 0.1080 0.0000 0.6882
O ×1 at 0.6098 0.5000 0.6847
O ×1 at 0.6071 0.0000 0.9300
O ×1 at 0.3810 0.5000 0.3322
O ×1 at 0.8949 0.5000 0.5715
O ×1 at 0.3907 0.5000 0.8133
O ×1 at 0.3941 0.0000 0.5695
O ×1 at 0.8911 0.0000 0.8136
O ×1 at 0.3861 0.0000 0.0544
O ×1 at 0.8828 0.5000 0.0440
O ×1 at 0.8915 0.0000 0.3226
Volume 261.2 Å³ per formula unit, formation energy -1.840 eV/atom